Lowest-energy products of mixtures of solids, 0 K (calculated)

4 AuCl3 + 3 Th ⟶ 4 Au + 3 ThCl4
Formation energies (kJ/mol): AuCl3 -120.7; Th 0.0; Au 0.0; ThCl4 -1201.4.
ΔE = 4×(0.0) + 3×(-1201.4) − 4×(-120.7) − 3×(0.0) ≈ -3121 ± 40 kJ/mol

3 PdF2 + W ⟶ 3 Pd + WF6
Formation energies (kJ/mol): PdF2 -360.5; W 0.0; Pd 0.0; WF6 -1794.4.
ΔE = 3×(0.0) + 1×(-1794.4) − 3×(-360.5) − 1×(0.0) ≈ -713 ± 19 kJ/mol

PmBr3 + ZnBr2: no products of lower energy found

---

Crystal structures (±6 kJ/mol per atom)

AuH26C9P2Cl3O4
Space group Cmc2_1 (No. 36), 180 atoms in the conventional cell
Cell: a = 13.106 Å, b = 17.372 Å, c = 8.002 Å
P ×8 at 0.1422 0.3416 0.7535; neighbours 3 C at 1.80 Å, 1 Au at 2.36 Å
H ×8 at 0.3131 0.1558 0.5434; neighbours 1 C at 1.09 Å
H ×8 at 0.2610 0.9169 0.5541; neighbours 1 C at 1.09 Å
H ×8 at 0.2104 0.8231 0.5824; neighbours 1 C at 1.09 Å
H ×8 at 0.0850 0.2189 0.6492; neighbours 1 C at 1.09 Å
H ×8 at 0.4104 0.0480 0.6291; neighbours 1 C at 1.09 Å
H ×8 at 0.2026 0.2127 0.7583; neighbours 1 C at 1.09 Å
H ×8 at 0.3162 0.9985 0.7468; neighbours 1 C at 1.09 Å
H ×8 at 0.9133 0.2207 0.8717; neighbours 1 C at 1.09 Å
H ×8 at 0.4114 0.0534 0.8498; neighbours 1 C at 1.09 Å
H ×4 at 0.0000 0.9514 0.8915; neighbours 1 C at 1.08 Å
H ×8 at 0.2048 0.8265 0.9136; neighbours 1 C at 1.09 Å
H ×8 at 0.2539 0.9213 0.9336; neighbours 1 C at 1.09 Å
H ×4 at 0.0000 0.0481 0.9756; neighbours 1 C at 1.08 Å
H ×8 at 0.3229 0.1632 0.9601; neighbours 1 C at 1.09 Å
Au ×4 at 0.0000 0.4251 0.7512; neighbours 2 C at 2.09 Å, 2 P at 2.36 Å
C ×8 at 0.2804 0.8564 0.5694; neighbours 3 H at 1.09 Å, 1 P at 1.81 Å
C ×8 at 0.8733 0.2384 0.7589; neighbours 3 H at 1.09 Å, 1 P at 1.80 Å
C ×8 at 0.3957 0.0160 0.7437; neighbours 3 H at 1.09 Å, 1 Au at 2.09 Å
C ×4 at 0.0000 0.0125 0.8646; neighbours 2 H at 1.08 Å, 2 Cl at 1.77 Å
C ×8 at 0.2741 0.8606 0.9285; neighbours 3 H at 1.09 Å, 1 P at 1.81 Å
Cl ×8 at 0.1118 0.0344 0.7490; neighbours 1 C at 1.77 Å
Cl ×4 at 0.0000 0.7791 0.7462; neighbours 4 O at 1.44 Å
O ×4 at 0.0000 0.8343 0.6115; neighbours 1 Cl at 1.44 Å
O ×8 at 0.9100 0.7316 0.7348; neighbours 1 Cl at 1.44 Å
O ×4 at 0.0000 0.8193 0.9040; neighbours 1 Cl at 1.44 Å
Volume 455.4 Å³ per formula unit, formation energy -893 kJ/mol

---

U3Cd
Space group Fm-3m (No. 225), 16 atoms in the conventional cell
Cell: a = 7.034 Å
U ×8 at 0.7500 0.7500 0.2500; neighbours 10 U at 3.05–3.52 Å, 4 Cd at 3.05 Å
U ×4 at 0.0000 0.5000 0.0000; neighbours 8 U at 3.05 Å, 6 Cd at 3.52 Å
Cd ×4 at 0.0000 0.0000 0.0000; neighbours 14 U at 3.05–3.52 Å
Volume 87.0 Å³ per formula unit, formation energy 127 kJ/mol
Same arrangement of atoms: Y3Sn, K3Th, VCr3, Mg3Zr

---

Na2LiMnCPO7
Space group P1 (No. 1), 52 atoms in the conventional cell
Cell: a = 6.700 Å, b = 8.725 Å, c = 10.117 Å, α = 87.46 °, β = 89.59 °, γ = 89.06 °
Na ×1 at 0.7452 0.9124 0.6160; neighbours 5 O at 2.21–2.62 Å
Na ×1 at 0.9930 0.7489 0.3695; neighbours 7 O at 2.31–2.87 Å
Na ×1 at 0.5056 0.7520 0.3644; neighbours 7 O at 2.33–2.88 Å
Na ×1 at 0.9914 0.7345 0.8680; neighbours 7 O at 2.23–2.91 Å
Na ×1 at 0.4952 0.7379 0.8737; neighbours 7 O at 2.23–2.92 Å
Na ×1 at 0.5007 0.2534 0.1347; neighbours 7 O at 2.34–2.66 Å
Na ×1 at 0.4935 0.2512 0.6257; neighbours 7 O at 2.30–2.94 Å
Na ×1 at 0.0081 0.2508 0.6354; neighbours 7 O at 2.30–2.92 Å
Li ×1 at 0.7639 0.9033 0.1045; neighbours 4 O at 1.99–2.37 Å
Li ×1 at 0.0206 0.2686 0.1281; neighbours 5 O at 2.09–2.26 Å
Li ×1 at 0.2292 0.1024 0.3822; neighbours 4 O at 1.99–2.35 Å
Li ×1 at 0.2476 0.1037 0.8946; neighbours 4 O at 1.94–2.21 Å
Mn ×1 at 0.2430 0.6446 0.1150; neighbours 6 O at 2.09–2.62 Å
Mn ×1 at 0.2486 0.6312 0.6079; neighbours 5 O at 2.07–2.16 Å
Mn ×1 at 0.7644 0.3575 0.3867; neighbours 6 O at 2.07–2.37 Å
Mn ×1 at 0.7529 0.3490 0.8949; neighbours 6 O at 2.09–2.39 Å
P ×1 at 0.7518 0.5943 0.1427; neighbours 4 O at 1.53 Å
P ×1 at 0.7470 0.5822 0.6398; neighbours 4 O at 1.53 Å
P ×1 at 0.2527 0.4060 0.3550; neighbours 4 O at 1.54 Å
P ×1 at 0.2503 0.4031 0.8659; neighbours 4 O at 1.53–1.55 Å
C ×1 at 0.2370 0.9583 0.1440; neighbours 3 O at 1.28 Å
C ×1 at 0.2479 0.9484 0.6487; neighbours 3 O at 1.28 Å
C ×1 at 0.7672 0.0640 0.3366; neighbours 3 O at 1.28 Å
C ×1 at 0.7454 0.0466 0.8652; neighbours 3 O at 1.27–1.30 Å
O ×1 at 0.7506 0.9262 0.2995; neighbours 1 C at 1.28 Å, 1 Li at 1.99 Å, 2 Na at 2.32 Å
O ×1 at 0.7406 0.9046 0.8409; neighbours 1 C at 1.27 Å, 3 Na at 2.23–2.27 Å
O ×1 at 0.2422 0.9296 0.0208; neighbours 1 C at 1.28 Å, 1 Li at 1.94 Å, 1 Mn at 2.62 Å, 2 Na at 2.82–2.91 Å
O ×1 at 0.2442 0.9361 0.5225; neighbours 1 C at 1.29 Å, 1 Li at 1.99 Å, 2 Na at 2.87 Å
O ×1 at 0.2415 0.8456 0.2314; neighbours 1 C at 1.29 Å, 1 Mn at 2.16 Å, 2 Na at 2.31–2.35 Å
O ×1 at 0.2423 0.8267 0.7258; neighbours 1 C at 1.29 Å, 1 Mn at 2.12 Å, 2 Na at 2.33–2.37 Å
O ×1 at 0.9258 0.6973 0.0957; neighbours 1 P at 1.54 Å, 1 Li at 2.09 Å, 1 Mn at 2.18 Å, 2 Na at 2.35–2.87 Å
O ×1 at 0.5602 0.6835 0.1025; neighbours 1 P at 1.54 Å, 1 Mn at 2.16 Å, 1 Li at 2.37 Å, 2 Na at 2.38–2.76 Å
O ×1 at 0.9307 0.6747 0.5939; neighbours 1 P at 1.54 Å, 1 Mn at 2.16 Å, 3 Na at 2.37–2.88 Å
O ×1 at 0.5635 0.6788 0.5950; neighbours 1 P at 1.54 Å, 1 Mn at 2.16 Å, 3 Na at 2.41–2.92 Å
O ×1 at 0.7586 0.5748 0.2950; neighbours 1 P at 1.54 Å, 1 Mn at 2.07 Å, 2 Na at 2.35–2.40 Å
O ×1 at 0.2575 0.5675 0.4094; neighbours 1 P at 1.54 Å, 1 Mn at 2.11 Å, 2 Na at 2.36–2.38 Å
O ×1 at 0.7472 0.5628 0.7923; neighbours 1 P at 1.54 Å, 1 Mn at 2.09 Å, 2 Na at 2.39–2.42 Å
O ×1 at 0.2460 0.5632 0.9218; neighbours 1 P at 1.53 Å, 1 Mn at 2.11 Å, 2 Na at 2.30 Å
O ×1 at 0.7640 0.4348 0.0856; neighbours 1 P at 1.53 Å, 1 Mn at 2.10 Å, 1 Li at 2.26 Å, 1 Na at 2.42 Å
O ×1 at 0.2223 0.4246 0.2037; neighbours 1 P at 1.55 Å, 1 Mn at 2.09 Å, 1 Li at 2.11 Å, 1 Na at 2.49 Å
O ×1 at 0.7468 0.4219 0.5842; neighbours 1 P at 1.53 Å, 1 Mn at 2.10 Å, 2 Na at 2.30–2.33 Å
O ×1 at 0.2456 0.4227 0.7134; neighbours 1 P at 1.55 Å, 1 Mn at 2.07 Å, 2 Na at 2.37–2.41 Å
O ×1 at 0.4446 0.3121 0.3844; neighbours 1 P at 1.54 Å, 1 Mn at 2.19 Å, 1 Li at 2.35 Å, 2 Na at 2.50–2.62 Å
O ×1 at 0.0831 0.3094 0.4160; neighbours 1 P at 1.54 Å, 1 Li at 2.08 Å, 1 Mn at 2.19 Å, 1 Na at 2.31 Å
O ×1 at 0.4359 0.3081 0.9076; neighbours 1 P at 1.53 Å, 1 Mn at 2.16 Å, 1 Li at 2.21 Å, 2 Na at 2.37–2.94 Å
O ×1 at 0.0722 0.3047 0.9141; neighbours 1 P at 1.55 Å, 2 Li at 2.11–2.20 Å, 1 Mn at 2.18 Å, 1 Na at 2.92 Å
O ×1 at 0.7900 0.1751 0.2499; neighbours 1 C at 1.29 Å, 1 Li at 2.12 Å, 1 Mn at 2.16 Å, 1 Na at 2.35 Å
O ×1 at 0.7533 0.1483 0.7679; neighbours 1 C at 1.30 Å, 1 Mn at 2.22 Å, 3 Na at 2.33–2.62 Å
O ×1 at 0.7600 0.0961 0.4593; neighbours 1 C at 1.29 Å, 3 Na at 2.21–2.84 Å, 1 Mn at 2.37 Å
O ×1 at 0.7434 0.0906 0.9843; neighbours 1 C at 1.28 Å, 1 Li at 2.00 Å, 1 Mn at 2.39 Å, 1 Na at 2.66 Å
O ×1 at 0.2282 0.0962 0.1836; neighbours 1 C at 1.28 Å, 2 Li at 2.01–2.09 Å, 1 Na at 2.34 Å
O ×1 at 0.2575 0.0796 0.7006; neighbours 1 C at 1.28 Å, 1 Li at 1.98 Å, 2 Na at 2.30 Å
Volume 147.7 Å³ per formula unit, formation energy -2885 kJ/mol

---

Distance from A to its nearest neighbours in Å of A2XAuCl6, Fm-3m

| A \ X | La | Pr | Nd | Tb | Er |
| --- | --- | --- | --- | --- | --- |
| K | 3.83 | 3.80 |  |  | 3.72 |
| Rb |  | 3.80 | 3.79 | 3.75 | 3.73 |
| Cs | 3.85 |  | 3.81 | 3.77 | 3.75 |

---

Lowest-energy products of mixtures of solids, 0 K

2 AuCl3 + 3 Pt -> 2 Au + 3 PtCl2   -1.62 ± 0.2 eV
GeBr4 + EuBr2: no products of lower energy found
BeSe + WSe2: no products of lower energy found
PmI3 + Al: no products of lower energy found

---

L2LiAuCl6 (Fm-3m), L = Na, K and Cs (±3 kJ/mol per atom)

- Na2LiAuCl6: a 9.782 Å, L–Cl distance 3.46 Å, energy of formation -1106 kJ/mol
- K2LiAuCl6: a 9.863 Å, L–Cl distance 3.49 Å, energy of formation -1286 kJ/mol
- Cs2LiAuCl6: a 10.095 Å, L–Cl distance 3.57 Å, energy of formation -1366 kJ/mol

---

Lowest-energy products of mixtures of solids, 0 K

AuCl3 + PrCl3: no products of lower energy found
Ho2S3 + SnS2: no products of lower energy found

---

AuCl3 + LuCl3: no products of lower energy found
CoBr2 + 3 GeBr2 ⟶ 2 GeBr4 + CoGe   −7 ± 2 kcal/mol
UO3 + Hg: no products of lower energy found

---

K2JAuCl6 (Fm-3m), J = Nd, Gd, Tb, Tm and Lu (±0.03 eV per atom)

compound	a (Å)	volume per formula unit (Å³)	J–Cl distance (Å)	energy of formation (eV per formula unit)
K2NdAuCl6	10.699	306.2	2.67	-18.48
K2GdAuCl6	10.606	298.3	2.63	-18.55
K2TbAuCl6	10.572	295.4	2.61	-18.65
K2TmAuCl6	10.489	288.5	2.57	-18.81
K2LuAuCl6	10.456	285.8	2.55	-18.72